# Crystal structures (computed, machine-learned potential, ±5 kJ/mol per atom)

KGdHfTiO6
Space group F-43m (No. 216), 40 atoms in the conventional cell
Cell: a = 7.926 Å
K ×4 at 0.5000 0.5000 0.0000; neighbours 12 O at 2.80 Å
Gd ×4 at 0.5000 0.5000 0.5000; neighbours 12 O at 2.80 Å
Hf ×4 at 0.2500 0.7500 0.7500; neighbours 6 O at 2.04 Å
Ti ×4 at 0.7500 0.2500 0.2500; neighbours 6 O at 1.93 Å
O ×24 at 0.5070 0.2500 0.2500; neighbours 1 Ti at 1.93 Å, 1 Hf at 2.04 Å, 2 Gd at 2.80 Å, 2 K at 2.80 Å
Volume 124.5 Å³ per formula unit, formation energy -3165 kJ/mol

Gd2Hf2Mo7O28
Space group C2/c (No. 15), 156 atoms in the conventional cell
Cell: a = 20.683 Å, b = 9.814 Å, c = 13.826 Å, β = 113.82 °
Gd ×8 at 0.6378 0.5125 0.9410; neighbours 8 O at 2.29–2.43 Å
Hf ×8 at 0.8859 0.5381 0.8145; neighbours 6 O at 2.04–2.09 Å
Mo ×8 at 0.7440 0.7529 0.8268; neighbours 4 O at 1.72–1.80 Å
Mo ×8 at 0.8436 0.6137 0.5253; neighbours 4 O at 1.73–1.80 Å
Mo ×8 at 0.9389 0.8750 0.8530; neighbours 4 O at 1.73–1.82 Å
Mo ×4 at 0.0000 0.2974 0.7500; neighbours 4 O at 1.73–1.80 Å
O ×8 at 0.8061 0.6836 0.7784; neighbours 1 Mo at 1.80 Å, 1 Hf at 2.09 Å
O ×8 at 0.8571 0.7828 0.5013; neighbours 1 Mo at 1.74 Å, 1 Gd at 2.38 Å
O ×8 at 0.6892 0.6232 0.8317; neighbours 1 Mo at 1.72 Å, 1 Gd at 2.43 Å
O ×8 at 0.9811 0.9607 0.5946; neighbours 1 Mo at 1.73 Å, 1 Gd at 2.36 Å
O ×8 at 0.9018 0.8955 0.7160; neighbours 1 Mo at 1.74 Å, 1 Gd at 2.29 Å
O ×8 at 0.6919 0.8879 0.7446; neighbours 1 Mo at 1.79 Å, 1 Hf at 2.09 Å
O ×8 at 0.7463 0.9184 0.5205; neighbours 1 Mo at 1.73 Å, 1 Gd at 2.42 Å
O ×8 at 0.8818 0.9446 0.9052; neighbours 1 Mo at 1.75 Å, 1 Gd at 2.36 Å
O ×8 at 0.7880 0.8131 0.9546; neighbours 1 Mo at 1.73 Å, 1 Gd at 2.36 Å
O ×8 at 0.8816 0.4956 0.9575; neighbours 1 Mo at 1.80 Å, 1 Hf at 2.06 Å
O ×8 at 0.5649 0.6966 0.8410; neighbours 1 Mo at 1.73 Å, 1 Gd at 2.40 Å
O ×8 at 0.5372 0.8999 0.6776; neighbours 1 Mo at 1.80 Å, 1 Hf at 2.06 Å
O ×8 at 0.9549 0.6937 0.8816; neighbours 1 Mo at 1.82 Å, 1 Hf at 2.04 Å
O ×8 at 0.8822 0.5766 0.6634; neighbours 1 Mo at 1.79 Å, 1 Hf at 2.09 Å
Volume 641.8 Å³ per formula unit, formation energy -9511 kJ/mol

Gd2HfO5
Space group Cmcm (No. 63), 32 atoms in the conventional cell
Cell: a = 4.107 Å, b = 11.378 Å, c = 10.886 Å
Gd ×8 at 0.0000 0.1392 0.5680; neighbours 6 O at 2.21–2.47 Å
Hf ×4 at 0.0000 0.1748 0.2500; neighbours 6 O at 2.02–2.17 Å
O ×8 at 0.0000 0.0490 0.1191; neighbours 1 Hf at 2.02 Å, 2 Gd at 2.21–2.28 Å
O ×8 at 0.0000 0.2879 0.4102; neighbours 1 Hf at 2.17 Å, 3 Gd at 2.23–2.41 Å
O ×4 at 0.0000 0.2694 0.7500; neighbours 2 Hf at 2.15 Å, 2 Gd at 2.47 Å
Volume 127.2 Å³ per formula unit, formation energy -2927 kJ/mol

Gd2HfO5
Space group C2/c (No. 15), 32 atoms in the conventional cell
Cell: a = 11.990 Å, b = 5.496 Å, c = 7.640 Å, β = 114.08 °
Gd ×8 at 0.3575 0.0121 0.2368; neighbours 6 O at 2.20–2.69 Å
Hf ×4 at 0.0000 0.0000 0.5000; neighbours 6 O at 2.07–2.13 Å
O ×8 at 0.4244 0.8229 0.0378; neighbours 1 Hf at 2.07 Å, 3 Gd at 2.24–2.69 Å
O ×8 at 0.3285 0.6604 0.3577; neighbours 1 Hf at 2.09 Å, 2 Gd at 2.20–2.23 Å
O ×4 at 0.0000 0.8282 0.2500; neighbours 2 Hf at 2.13 Å, 2 Gd at 2.41 Å
Volume 114.9 Å³ per formula unit, formation energy -2928 kJ/mol

Gd2HfO5
Space group Pnma (No. 62), 32 atoms in the conventional cell
Cell: a = 10.686 Å, b = 3.765 Å, c = 11.573 Å
Gd ×4 at 0.6242 0.7500 0.7733; neighbours 7 O at 2.31–2.42 Å
Gd ×4 at 0.6308 0.7500 0.4383; neighbours 7 O at 2.34–2.42 Å
Hf ×4 at 0.6650 0.7500 0.1103; neighbours 5 O at 1.94–2.03 Å
O ×4 at 0.5014 0.2500 0.3952; neighbours 4 Gd at 2.37–2.39 Å
O ×4 at 0.4888 0.7500 0.1511; neighbours 1 Hf at 1.94 Å, 2 Gd at 2.40 Å
O ×4 at 0.7329 0.7500 0.9464; neighbours 1 Hf at 2.03 Å, 3 Gd at 2.31–2.38 Å
O ×4 at 0.7371 0.2500 0.1083; neighbours 2 Hf at 2.03 Å, 2 Gd at 2.42 Å
O ×4 at 0.7534 0.2500 0.7664; neighbours 1 Hf at 2.01 Å, 3 Gd at 2.34 Å
Volume 116.4 Å³ per formula unit, formation energy -2937 kJ/mol

GdHg3
Space group P6_3/mmc (No. 194), 8 atoms in the conventional cell
Cell: a = 6.543 Å, c = 4.892 Å
Gd ×2 at 0.3333 0.6667 0.2500; neighbours 12 Hg at 3.11–3.27 Å, 8 Gd at 4.50–4.89 Å
Hg ×6 at 0.8369 0.1631 0.2500; neighbours 6 Hg at 3.07–3.20 Å, 4 Gd at 3.11–3.27 Å
Volume 90.7 Å³ per formula unit, formation energy -203 kJ/mol

Gd2HgIn
Space group Fm-3m (No. 225), 16 atoms in the conventional cell
Cell: a = 7.464 Å
Gd ×8 at 0.7500 0.7500 0.2500; neighbours 4 In at 3.23 Å, 4 Hg at 3.23 Å, 6 Gd at 3.73 Å
In ×4 at 0.0000 0.0000 0.0000; neighbours 8 Gd at 3.23 Å
Hg ×4 at 0.5000 0.0000 0.0000; neighbours 8 Gd at 3.23 Å
Volume 104.0 Å³ per formula unit, formation energy -236 kJ/mol

LiGdHg2
Space group Fm-3m (No. 225), 16 atoms in the conventional cell
Cell: a = 7.041 Å
Li ×4 at 0.0000 0.5000 0.0000; neighbours 8 Hg at 3.05 Å, 6 Gd at 3.52 Å
Gd ×4 at 0.0000 0.0000 0.0000; neighbours 8 Hg at 3.05 Å, 6 Li at 3.52 Å
Hg ×8 at 0.7500 0.7500 0.7500; neighbours 4 Gd at 3.05 Å, 4 Li at 3.05 Å
Volume 87.3 Å³ per formula unit, formation energy -205 kJ/mol


NaGdHg2
Space group Fm-3m (No. 225), 16 atoms in the conventional cell
Cell: a = 7.237 Å
Na ×4; neighbours 8 Hg at 3.13 Å, 6 Gd at 3.62 Å
Gd ×4; neighbours 8 Hg at 3.13 Å, 6 Na at 3.62 Å
Hg ×8; neighbours 4 Gd at 3.13 Å, 4 Na at 3.13 Å
Volume 94.7 Å³ per formula unit, formation energy -163 kJ/mol
Same arrangement of atoms: PmEuPd2, MgBe2Os, DyAgHg2, OsBiSb2

NdGdHg2
Space group Fm-3m (No. 225), 16 atoms in the conventional cell
Cell: a = 7.453 Å
Nd ×4; neighbours 8 Hg at 3.23 Å, 6 Gd at 3.73 Å
Gd ×4; neighbours 8 Hg at 3.23 Å, 6 Nd at 3.73 Å
Hg ×8; neighbours 4 Gd at 3.23 Å, 4 Nd at 3.23 Å
Volume 103.5 Å³ per formula unit, formation energy -244 kJ/mol
Same arrangement of atoms: YbTmPt2, NaSrTl2, YbPmZn2, LaErIn2

GdYHg2
Space group Fm-3m (No. 225), 16 atoms in the conventional cell
Cell: a = 7.362 Å
Gd ×4; neighbours 8 Hg at 3.19 Å, 6 Y at 3.68 Å
Y ×4; neighbours 8 Hg at 3.19 Å, 6 Gd at 3.68 Å
Hg ×8; neighbours 4 Y at 3.19 Å, 4 Gd at 3.19 Å
Volume 99.7 Å³ per formula unit, formation energy -249 kJ/mol
Same arrangement of atoms: HoLuCd2, YZnHg2, Mg2PrDy, LiZrHg2

Gd2ZnHg
Space group Fm-3m (No. 225), 16 atoms in the conventional cell
Cell: a = 7.291 Å
Gd ×8; neighbours 4 Hg at 3.16 Å, 4 Zn at 3.16 Å, 6 Gd at 3.65 Å
Zn ×4; neighbours 8 Gd at 3.16 Å
Hg ×4; neighbours 8 Gd at 3.16 Å
Volume 96.9 Å³ per formula unit, formation energy -187 kJ/mol
Same arrangement of atoms: Ti2NiAl, LiMg2Si, Ba2AgTl, LiDy2Pt

GdHo3
Space group I4/mmm (No. 139), 8 atoms in the conventional cell
Cell: a = 4.965 Å, c = 9.945 Å
Gd ×2; neighbours 12 Ho at 3.51 Å
Ho ×4; neighbours 8 Ho at 3.51 Å, 4 Gd at 3.51 Å
Ho ×2; neighbours 4 Gd at 3.51 Å, 8 Ho at 3.51 Å
Volume 122.6 Å³ per formula unit, formation energy 17 kJ/mol
Same arrangement of atoms: YbTb3, CuAu3, Pd3Cu, RhCu3

GdHoIr2
Space group Fm-3m (No. 225), 16 atoms in the conventional cell
Cell: a = 6.809 Å
Gd ×4; neighbours 8 Ir at 2.95 Å, 6 Ho at 3.40 Å, 12 Gd at 4.81 Å
Ho ×4; neighbours 8 Ir at 2.95 Å, 6 Gd at 3.40 Å
Ir ×8; neighbours 4 Gd at 2.95 Å, 4 Ho at 2.95 Å, 6 Ir at 3.40 Å
Volume 78.9 Å³ per formula unit, formation energy -285 kJ/mol
Same arrangement of atoms: YHoRh2, HfNi2Ga, TmPd2In

Gd3I
Space group Pm-3m (No. 221), 4 atoms in the conventional cell
Cell: a = 4.870 Å
Gd ×3; neighbours 4 I at 3.44 Å
I ×1; neighbours 12 Gd at 3.44 Å
Volume 115.5 Å³ per formula unit, formation energy -40 kJ/mol

GdIO
Space group Cc (No. 9), 24 atoms in the conventional cell
Cell: a = 11.171 Å, b = 9.914 Å, c = 7.496 Å, β = 129.54 °
Gd ×4; neighbours 3 O at 2.16–2.19 Å, 4 I at 3.19–3.49 Å
Gd ×4; neighbours 3 O at 2.16–2.19 Å, 4 I at 3.21–3.63 Å
I ×4; neighbours 4 Gd at 3.19–3.63 Å
I ×4; neighbours 4 Gd at 3.30–3.42 Å
O ×4; neighbours 3 Gd at 2.16–2.19 Å
O ×4; neighbours 3 Gd at 2.16–2.19 Å
Volume 80.0 Å³ per formula unit, formation energy -784 kJ/mol